# Relaxed crystal structure (computed, ±1.2 kcal/mol per atom)

MoW2Tc
Space group F-43m (No. 216), 16 atoms in the conventional cell
Cell: a = 6.262 Å
Tc ×4; neighbours 10 W at 2.71–3.13 Å, 4 Mo at 2.71 Å
Mo ×4; neighbours 10 W at 2.71–3.13 Å, 4 Tc at 2.71 Å
W ×4; neighbours 4 Mo at 2.71 Å, 4 W at 2.71 Å, 6 Tc at 3.13 Å
W ×4; neighbours 4 W at 2.71 Å, 4 Tc at 2.71 Å, 6 Mo at 3.13 Å
Volume 61.4 Å³ per formula unit, formation energy 5 kcal/mol

---

# Relaxed crystal structures (±5 kJ/mol per atom)

### Zr2TcNi
Space group P4/mmm (No. 123), 4 atoms in the conventional cell
Cell: a = 4.540 Å, c = 3.280 Å
Zr ×2 at 0.0000 0.5000 0.0000; neighbours 4 Ni at 2.80 Å, 4 Tc at 2.80 Å, 6 Zr at 3.21–3.28 Å
Tc ×1 at 0.0000 0.0000 0.5000; neighbours 8 Zr at 2.80 Å, 4 Ni at 3.21 Å, 2 Tc at 3.28 Å
Ni ×1 at 0.5000 0.5000 0.5000; neighbours 8 Zr at 2.80 Å, 4 Tc at 3.21 Å
Volume 67.6 Å³ per formula unit, formation energy -161 kJ/mol

### Tb2TiGe2
Space group C2/m (No. 12), 10 atoms in the conventional cell
Cell: a = 5.791 Å, b = 4.310 Å, c = 9.210 Å, β = 93.16 °
Tb ×4 at 0.7410 0.5000 0.1564; neighbours 4 Ge at 2.84–3.89 Å, 3 Ti at 3.43–4.13 Å, 10 Tb at 3.60–4.31 Å
Ti ×2 at 0.0000 0.5000 0.5000; neighbours 6 Ge at 2.57–2.68 Å, 6 Tb at 3.43–4.13 Å, 4 Ti at 3.61 Å
Ge ×4 at 0.6418 0.5000 0.6529; neighbours 3 Ti at 2.57–2.68 Å, 4 Tb at 2.84–3.89 Å
Volume 114.8 Å³ per formula unit, formation energy -230 kJ/mol

### SmC6
Space group P6/mmm (No. 191), 7 atoms in the conventional cell
Cell: a = 4.308 Å, c = 4.773 Å
Sm ×1 at 0.0000 0.0000 0.0000; neighbours 12 C at 2.78 Å, 8 Sm at 4.31–4.77 Å
C ×6 at 0.3328 0.0000 0.5000; neighbours 3 C at 1.43 Å, 2 Sm at 2.78 Å
Volume 76.7 Å³ per formula unit, formation energy -64 kJ/mol

### LiTlO2
Space group P-4m2 (No. 115), 4 atoms in the conventional cell
Cell: a = 3.605 Å, c = 3.904 Å
Li ×1 at 0.0000 0.0000 0.5000; neighbours 4 O at 1.97 Å
Tl ×1 at 0.5000 0.5000 0.0000; neighbours 4 O at 2.14 Å
O ×2 at 0.5000 0.0000 0.7034; neighbours 2 Li at 1.97 Å, 2 Tl at 2.14 Å
Volume 50.7 Å³ per formula unit, formation energy -513 kJ/mol

### MgZn2Ti2O6
Space group R3 (No. 146), 33 atoms in the conventional cell
Cell: a = 5.217 Å, c = 14.603 Å
Mg ×3 at 0.0000 0.0000 0.2009; neighbours 6 O at 2.01–2.19 Å
Ti ×3 at 0.0000 0.0000 0.0131; neighbours 6 O at 2.00–2.08 Å, 1 Ti at 2.37 Å
Ti ×3 at 0.6667 0.3333 0.1839; neighbours 6 O at 2.03–2.07 Å, 1 Ti at 2.37 Å
Zn ×3 at 0.3333 0.6667 0.0917; neighbours 3 O at 1.92 Å
Zn ×3 at 0.3333 0.6667 0.3221; neighbours 6 O at 2.00–2.35 Å
O ×9 at 0.7033 0.0318 0.1013; neighbours 2 Zn at 1.92–2.35 Å, 2 Ti at 2.07–2.08 Å, 1 Mg at 2.19 Å
O ×9 at 0.9749 0.3248 0.2671; neighbours 1 Zn at 2.00 Å, 2 Ti at 2.00–2.03 Å, 1 Mg at 2.01 Å
Volume 114.7 Å³ per formula unit, formation energy -2747 kJ/mol

### Li3Cu2O4
Space group C2/m (No. 12), 18 atoms in the conventional cell
Cell: a = 9.894 Å, b = 2.757 Å, c = 7.206 Å, β = 119.51 °
Li ×4 at 0.3602 0.0000 0.6299; neighbours 4 O at 1.88–1.94 Å
Li ×2 at 0.5000 0.5000 0.0000; neighbours 6 O at 2.07–2.44 Å
Cu ×4 at 0.8389 0.0000 0.2284; neighbours 4 O at 1.88 Å
O ×4 at 0.2447 0.5000 0.6797; neighbours 2 Cu at 1.89 Å, 4 Li at 1.93–2.44 Å
O ×4 at 0.4316 0.0000 0.1518; neighbours 3 Li at 1.88–2.07 Å, 2 Cu at 1.88 Å
Volume 85.5 Å³ per formula unit, formation energy -1262 kJ/mol